# Relaxed crystal structures (calculated, ±0.05 eV/atom)

### Sr2MgCuBr2O2
Space group Cm (No. 8), 16 atoms in the conventional cell
Cell: a = 10.978 Å, b = 3.908 Å, c = 10.122 Å, β = 120.45 °
Sr ×2 at 0.4918 0.0000 0.3078; neighbours 1 O at 2.41 Å, 4 Br at 3.13–3.25 Å
Sr ×2 at 0.9220 0.5000 0.7216; neighbours 3 O at 2.39–3.28 Å, 5 Br at 3.08–3.32 Å
Mg ×2 at 0.4487 0.5000 0.0130; neighbours 3 O at 1.93–2.05 Å
Cu ×2 at 0.7126 0.5000 0.9605; neighbours 2 O at 1.83–1.86 Å
Br ×2 at 0.6732 0.0000 0.6664; neighbours 4 Sr at 3.08–3.17 Å
Br ×2 at 0.8242 0.0000 0.4187; neighbours 5 Sr at 3.23–3.32 Å
O ×2 at 0.4064 0.0000 0.0370; neighbours 1 Cu at 1.86 Å, 2 Mg at 2.05 Å, 2 Sr at 2.41–3.28 Å
O ×2 at 0.0209 0.0000 0.8750; neighbours 1 Cu at 1.83 Å, 1 Mg at 1.93 Å, 2 Sr at 2.39 Å
Volume 187.2 Å³ per formula unit, formation energy -2.038 eV/atom

---

### Fe7Ge4
Space group P6_3/mmc (No. 194), 22 atoms in the conventional cell
Cell: a = 8.039 Å, c = 4.970 Å
Fe ×6 at 0.3213 0.1607 0.7500; neighbours 5 Ge at 2.40–2.52 Å, 10 Fe at 2.56–3.34 Å
Fe ×2 at 0.0000 0.0000 0.5000; neighbours 8 Fe at 2.49–2.56 Å, 6 Ge at 2.90 Å
Fe ×6 at 0.0000 0.5000 0.5000; neighbours 6 Fe at 2.49–2.67 Å, 6 Ge at 2.51–2.63 Å
Ge ×6 at 0.6231 0.8115 0.7500; neighbours 10 Fe at 2.45–2.90 Å
Ge ×2 at 0.6667 0.3333 0.7500; neighbours 9 Fe at 2.40–2.63 Å
Volume 139.1 Å³ per formula unit, formation energy -0.044 eV/atom